Crystal structures (calculated, machine-learned potential, ±0.04 eV per atom)

### ThBO3
Space group R3m (No. 160), 15 atoms in the conventional cell
Cell: a = 4.994 Å, c = 8.443 Å
Th ×3 at 0.3333 0.6667 0.7245; neighbours 9 O at 2.39–2.68 Å
B ×3 at 0.3333 0.6667 0.2801; neighbours 3 O at 1.37 Å
O ×9 at 0.1752 0.3505 0.2763; neighbours 1 B at 1.37 Å, 3 Th at 2.39–2.68 Å
Volume 60.8 Å³ per formula unit, formation energy −15.02 eV per formula unit
Same arrangement of atoms: UBO3

---

### ThB4O8
Space group C2/c (No. 15), 52 atoms in the conventional cell
Cell: a = 16.057 Å, b = 4.183 Å, c = 7.273 Å, β = 114.71 °
Th ×4 at 0.5000 0.6890 0.2500; neighbours 12 O at 2.38–3.26 Å
B ×8 at 0.6959 0.3042 0.2038; neighbours 4 O at 1.44–1.51 Å
B ×8 at 0.6413 0.1887 0.4918; neighbours 4 O at 1.44–1.51 Å
O ×8 at 0.7839 0.1460 0.3326; neighbours 3 B at 1.48–1.51 Å
O ×8 at 0.6571 0.1516 0.0088; neighbours 2 B at 1.44 Å, 1 Th at 2.53 Å
O ×8 at 0.6324 0.3039 0.2966; neighbours 2 B at 1.44 Å, 2 Th at 2.57–3.26 Å
O ×8 at 0.5518 0.2608 0.4864; neighbours 1 B at 1.45 Å, 3 Th at 2.38–2.86 Å
Volume 110.9 Å³ per formula unit, formation energy −40.08 eV per formula unit

---

### Ti5B12O26
Space group P1 (No. 1), 172 atoms in the conventional cell
Cell: a = 11.153 Å, b = 11.156 Å, c = 13.545 Å, α = 114.30 °, β = 114.28 °, γ = 90.00 °
Ti: neighbours 6 O at 1.93–2.23 Å, 0 to 1 Ti at 2.75–2.82 Å
B: neighbours 4 O at 1.42–1.52 Å
O: neighbours 1 to 2 B at 1.42–1.52 Å, 1 to 2 Ti at 1.93–2.23 Å
Volume 342.7 Å³ per formula unit, formation energy −123.37 eV per formula unit

---

### TlB5O12
Space group P2_1/c (No. 14), 72 atoms in the conventional cell
Cell: a = 9.066 Å, b = 7.367 Å, c = 12.042 Å, β = 96.27 °
Tl ×4 at 0.7688 0.7985 0.4237; neighbours 7 O at 1.99–3.08 Å
B ×4 at 0.2492 0.5001 0.3613; neighbours 4 O at 1.43–1.51 Å
B ×4 at 0.4944 0.6254 0.3403; neighbours 3 O at 1.34–1.40 Å
B ×4 at 0.4803 0.3247 0.3976; neighbours 3 O at 1.34–1.44 Å
B ×4 at 0.0409 0.6534 0.4349; neighbours 3 O at 1.34–1.41 Å
B ×4 at 0.9981 0.4884 0.2645; neighbours 3 O at 1.34–1.42 Å
O ×4 at 0.3467 0.6288 0.3183; neighbours 2 B at 1.34–1.43 Å
O ×4 at 0.3338 0.3359 0.4083; neighbours 2 B at 1.35–1.51 Å, 1 Tl at 2.52 Å
O ×4 at 0.1767 0.5812 0.4513; neighbours 2 B at 1.34–1.46 Å
O ×4 at 0.1400 0.4377 0.2667; neighbours 2 B at 1.34–1.50 Å, 1 Tl at 2.72 Å
O ×4 at 0.5676 0.4650 0.3761; neighbours 2 B at 1.34–1.40 Å, 1 Tl at 3.08 Å
O ×4 at 0.9444 0.5961 0.3414; neighbours 2 B at 1.35–1.41 Å, 1 Tl at 2.47 Å
O ×4 at 0.5743 0.7804 0.3299; neighbours 1 B at 1.37 Å, 1 Tl at 1.99 Å
O ×4 at 0.5405 0.1464 0.4228; neighbours 1 O at 1.33 Å, 1 B at 1.44 Å
O ×4 at 0.9749 0.7681 0.5046; neighbours 1 B at 1.37 Å, 1 Tl at 2.02 Å
O ×4 at 0.9004 0.4267 0.1722; neighbours 1 O at 1.34 Å, 1 B at 1.42 Å
O ×4 at 0.7652 0.5009 0.1664; neighbours 1 O at 1.34 Å
O ×4 at 0.3142 0.6332 0.0830; neighbours 1 O at 1.33 Å, 1 Tl at 2.58 Å
Volume 199.8 Å³ per formula unit, formation energy −31.60 eV per formula unit

---

### TlBO3
Space group R32 (No. 155), 15 atoms in the conventional cell
Cell: a = 4.829 Å, c = 8.391 Å
Tl ×3 at 0.3333 0.6667 0.6667; neighbours 6 O at 2.23 Å
B ×3 at 0.3333 0.6667 0.1667; neighbours 3 O at 1.37 Å
O ×9 at 0.0490 0.3824 0.1667; neighbours 1 B at 1.37 Å, 2 Tl at 2.23 Å
Volume 56.5 Å³ per formula unit, formation energy −8.67 eV per formula unit
Same arrangement of atoms: PbBO3

---

### TlB5O12
Space group P2_1/c (No. 14), 72 atoms in the conventional cell
Cell: a = 9.882 Å, b = 7.771 Å, c = 11.829 Å, β = 108.09 °
Tl ×4 at 0.7015 0.8323 0.5896; neighbours 7 O at 1.97–2.93 Å
B ×4 at 0.2376 0.0712 0.6830; neighbours 4 O at 1.43–1.51 Å
B ×4 at 0.9943 0.9673 0.6346; neighbours 3 O at 1.34–1.39 Å
B ×4 at 0.0364 0.2670 0.6380; neighbours 3 O at 1.36–1.38 Å
B ×4 at 0.4436 0.9314 0.6459; neighbours 3 O at 1.36–1.38 Å
B ×4 at 0.4488 0.9753 0.8447; neighbours 3 O at 1.34–1.39 Å
O ×4 at 0.1344 0.9366 0.6589; neighbours 2 B at 1.34–1.43 Å
O ×4 at 0.1786 0.2416 0.6643; neighbours 2 B at 1.36–1.44 Å, 1 Tl at 2.87 Å
O ×4 at 0.3327 0.0440 0.6086; neighbours 2 B at 1.36–1.49 Å, 1 Tl at 2.46 Å
O ×4 at 0.3268 0.0653 0.8122; neighbours 2 B at 1.34–1.51 Å, 1 Tl at 2.44 Å
O ×4 at 0.9404 0.1337 0.6224; neighbours 2 B at 1.38 Å
O ×4 at 0.5020 0.8932 0.7654; neighbours 2 B at 1.37–1.38 Å
O ×4 at 0.9079 0.8240 0.6163; neighbours 1 B at 1.38 Å, 1 Tl at 1.97 Å
O ×4 at 0.9826 0.4327 0.6285; neighbours 1 B at 1.38 Å
O ×4 at 0.4947 0.8586 0.5632; neighbours 1 B at 1.36 Å, 1 Tl at 1.98 Å
O ×4 at 0.5348 0.9594 0.9618; neighbours 1 B at 1.39 Å, 1 O at 1.44 Å, 1 Tl at 2.93 Å
O ×4 at 0.8811 0.0667 0.8762; neighbours 1 O at 1.21 Å
O ×4 at 0.2157 0.5790 0.7158; neighbours 1 O at 1.21 Å, 1 Tl at 2.91 Å
Volume 215.9 Å³ per formula unit, formation energy −32.88 eV per formula unit


Crystal structures (±0.03 eV/atom)

### Tl2B4O7
Space group P-1 (No. 2), 78 atoms in the conventional cell
Cell: a = 6.708 Å, b = 13.131 Å, c = 13.336 Å, α = 119.06 °, β = 92.03 °, γ = 91.23 °
Tl ×2 at 0.8859 0.4634 0.5933; neighbours 5 O at 2.50–3.08 Å
Tl ×2 at 0.7798 0.0246 0.4414; neighbours 5 O at 2.66–2.98 Å
Tl ×2 at 0.3990 0.3323 0.8881; neighbours 4 O at 2.55–2.77 Å
Tl ×2 at 0.3104 0.0585 0.9310; neighbours 5 O at 2.51–2.98 Å
Tl ×2 at 0.5512 0.2732 0.3695; neighbours 4 O at 2.57–2.73 Å
Tl ×2 at 0.9759 0.3958 0.0507; neighbours 6 O at 2.43–3.09 Å
B ×2 at 0.0424 0.2091 0.2855; neighbours 3 O at 1.37 Å
B ×2 at 0.1714 0.2085 0.4661; neighbours 4 O at 1.45–1.51 Å
B ×2 at 0.2492 0.2892 0.1836; neighbours 4 O at 1.44–1.49 Å
B ×2 at 0.2634 0.0253 0.3117; neighbours 3 O at 1.35–1.39 Å
B ×2 at 0.5976 0.5134 0.7845; neighbours 4 O at 1.45–1.49 Å
B ×2 at 0.3599 0.3676 0.6308; neighbours 3 O at 1.36 Å
B ×2 at 0.9157 0.1658 0.7670; neighbours 4 O at 1.43–1.48 Å
B ×2 at 0.8329 0.0787 0.8889; neighbours 3 O at 1.36–1.39 Å
B ×2 at 0.0988 0.2581 0.6685; neighbours 4 O at 1.44–1.51 Å
B ×2 at 0.7893 0.3428 0.7714; neighbours 3 O at 1.36 Å
B ×2 at 0.9153 0.1842 0.1005; neighbours 4 O at 1.45–1.48 Å
B ×2 at 0.6023 0.3178 0.1434; neighbours 3 O at 1.36 Å
O ×2 at 0.9527 0.1512 0.8689; neighbours 2 B at 1.36–1.48 Å, 2 Tl at 2.93–2.98 Å
O ×2 at 0.2880 0.3296 0.7018; neighbours 2 B at 1.36–1.48 Å, 1 Tl at 2.55 Å
O ×2 at 0.8327 0.0549 0.6692; neighbours 2 B at 1.35–1.48 Å, 2 Tl at 2.87–2.98 Å
O ×2 at 0.5188 0.4458 0.6625; neighbours 2 B at 1.37–1.49 Å, 1 Tl at 2.70 Å
O ×2 at 0.1979 0.2795 0.2859; neighbours 2 B at 1.38–1.48 Å, 2 Tl at 2.60–3.03 Å
O ×2 at 0.8292 0.0840 0.9933; neighbours 2 B at 1.36–1.48 Å, 1 Tl at 2.69 Å
O ×2 at 0.0850 0.1771 0.5456; neighbours 2 B at 1.45 Å, 2 Tl at 2.66–2.90 Å
O ×2 at 0.0981 0.1993 0.7361; neighbours 2 B at 1.43 Å, 2 Tl at 2.71–2.90 Å
O ×2 at 0.7660 0.5887 0.7899; neighbours 2 B at 1.46 Å, 2 Tl at 2.50–2.62 Å
O ×2 at 0.1180 0.2131 0.0859; neighbours 2 B at 1.44 Å, 2 Tl at 2.51–2.84 Å
O ×2 at 0.2693 0.3259 0.5232; neighbours 2 B at 1.37–1.47 Å, 2 Tl at 2.69–3.08 Å
O ×2 at 0.4582 0.2521 0.1588; neighbours 2 B at 1.37–1.49 Å, 2 Tl at 2.73–2.98 Å
O ×2 at 0.9323 0.3426 0.7013; neighbours 2 B at 1.36–1.51 Å, 1 Tl at 2.63 Å
O ×2 at 0.7655 0.2551 0.7975; neighbours 2 B at 1.36–1.47 Å, 1 Tl at 2.77 Å
O ×2 at 0.6635 0.4329 0.8243; neighbours 2 B at 1.37–1.46 Å, 2 Tl at 2.59–3.09 Å
O ×2 at 0.9059 0.1560 0.1938; neighbours 2 B at 1.37–1.46 Å, 1 Tl at 2.81 Å
O ×2 at 0.7962 0.2873 0.1267; neighbours 2 B at 1.36–1.48 Å, 1 Tl at 2.43 Å
O ×2 at 0.2879 0.0065 0.2011; neighbours 2 B at 1.39 Å
O ×2 at 0.5613 0.4198 0.1445; neighbours 2 B at 1.37–1.45 Å, 1 Tl at 3.05 Å
O ×2 at 0.3359 0.1284 0.4021; neighbours 2 B at 1.37–1.51 Å, 1 Tl at 2.57 Å
O ×2 at 0.0156 0.1941 0.3788; neighbours 2 B at 1.37–1.47 Å
Volume 170.9 Å³ per formula unit, formation energy -2.300 eV/atom

---

### Tm3B5O12
Space group Pmna (No. 53), 80 atoms in the conventional cell
Cell: a = 12.767 Å, b = 4.584 Å, c = 12.423 Å
Tm ×8 at 0.8647 0.5006 0.8071; neighbours 8 O at 2.16–2.59 Å
Tm ×4 at 0.6321 0.5000 0.0000; neighbours 8 O at 2.20–2.44 Å
B ×4 at 0.1618 0.0000 0.0000; neighbours 4 O at 1.45–1.50 Å
B ×8 at 0.2981 0.0305 0.1512; neighbours 4 O at 1.42–1.54 Å
B ×4 at 0.5000 0.9563 0.3748; neighbours 4 O at 1.40–1.56 Å
B ×4 at 0.5000 0.0380 0.8488; neighbours 4 O at 1.42–1.56 Å
O ×8 at 0.7664 0.8108 0.9352; neighbours 2 B at 1.50–1.54 Å, 2 Tm at 2.37–2.48 Å
O ×8 at 0.4041 0.8349 0.4264; neighbours 2 B at 1.45–1.49 Å, 1 Tm at 2.19 Å
O ×4 at 0.5000 0.2590 0.3619; neighbours 1 B at 1.40 Å, 2 Tm at 2.16 Å
O ×8 at 0.5950 0.8411 0.8538; neighbours 2 B at 1.49–1.51 Å, 2 Tm at 2.44–2.59 Å
O ×4 at 0.0000 0.1949 0.7627; neighbours 2 B at 1.56 Å, 2 Tm at 2.29 Å
O ×8 at 0.7956 0.7204 0.3484; neighbours 1 B at 1.42 Å, 3 Tm at 2.33–2.35 Å
O ×4 at 0.7500 0.1565 0.2500; neighbours 2 B at 1.49 Å, 2 Tm at 2.26 Å
O ×4 at 0.5000 0.7413 0.0715; neighbours 1 B at 1.42 Å, 2 Tm at 2.20 Å
Volume 181.7 Å³ per formula unit, formation energy -3.292 eV/atom

---

### Tm4B6O15
Space group C2/c (No. 15), 100 atoms in the conventional cell
Cell: a = 11.540 Å, b = 4.334 Å, c = 18.603 Å, β = 96.65 °
Tm ×8 at 0.1370 0.7868 0.8038; neighbours 10 O at 2.21–3.07 Å
Tm ×8 at 0.1336 0.7934 0.5992; neighbours 9 O at 2.20–3.06 Å
B ×8 at 0.0955 0.2949 0.9131; neighbours 4 O at 1.45–1.49 Å
B ×8 at 0.0687 0.2690 0.6945; neighbours 4 O at 1.42–1.50 Å
B ×8 at 0.1688 0.8104 0.9748; neighbours 4 O at 1.45–1.53 Å
O ×8 at 0.0159 0.1740 0.6207; neighbours 2 B at 1.46–1.49 Å, 3 Tm at 2.20–3.06 Å
O ×8 at 0.0828 0.6294 0.9297; neighbours 2 B at 1.45–1.49 Å, 2 Tm at 2.58 Å
O ×8 at 0.0656 0.5972 0.6972; neighbours 1 B at 1.42 Å, 3 Tm at 2.22–2.48 Å
O ×8 at 0.1274 0.1234 0.9802; neighbours 2 B at 1.45–1.46 Å, 1 Tm at 2.24 Å
O ×8 at 0.1794 0.2592 0.8614; neighbours 1 B at 1.45 Å, 3 Tm at 2.20–2.55 Å
O ×8 at 0.1827 0.1276 0.7043; neighbours 1 B at 1.44 Å, 3 Tm at 2.21–2.47 Å
O ×8 at 0.2097 0.2983 0.5500; neighbours 2 B at 1.50–1.53 Å, 3 Tm at 2.53–3.07 Å
O ×4 at 0.5000 0.6283 0.7500; neighbours 2 B at 1.50 Å, 2 Tm at 2.31 Å
Volume 231.0 Å³ per formula unit, formation energy -3.304 eV/atom